## Crystal structure (computed, from a machine-learned potential, ±5 kJ/mol per atom)

GdPt4In
Space group F-43m (No. 216), 24 atoms in the conventional cell
Cell: a = 7.539 Å
Gd ×4 at 0.2500 0.2500 0.7500; neighbours 12 Pt at 3.13 Å, 4 In at 3.26 Å
In ×4 at 0.0000 0.0000 0.5000; neighbours 12 Pt at 3.12 Å, 4 Gd at 3.26 Å
Pt ×16 at 0.6254 0.1254 0.6254; neighbours 6 Pt at 2.66–2.67 Å, 3 In at 3.12 Å, 3 Gd at 3.13 Å
Volume 107.1 Å³ per formula unit, formation energy -466 kJ/mol